# Tc3E in P6_3/mmc (No. 194): E = Ni, Pd and Pt (computed, ±0.05 eV per atom)

compound: Tc3Ni, Tc3Pd, Tc3Pt
a (Å): 5.331, 5.476, 5.491
c (Å): 4.296, 4.362, 4.362
E–Tc distance (Å): 2.64, 2.73, 2.74
formation energy (eV per formula unit): -0.45, -0.41, -1.17

* * *

# Y2J2O7 in Fd-3m (No. 227): J = Ge, Sn and Pb (±0.03 eV/atom)

compound,a (Å),formation energy from the elements (eV/atom)
Y2Ge2O7,9.864,-3.014
Y2Sn2O7,10.337,-2.986
Y2Pb2O7,10.587,-2.380